Relaxed crystal structures (calculated, machine-learned potential, ±0.7 kcal/mol per atom)

### Ca3CoRhO6
Space group R-3c (No. 167), 66 atoms in the conventional cell
Cell: a = 9.127 Å, c = 10.650 Å
Ca ×18 at 0.0353 0.7020 0.5833; neighbours 8 O at 2.31–2.57 Å
Co ×6 at 0.0000 0.0000 0.2500; neighbours 6 O at 2.09 Å
Rh ×6 at 0.0000 0.0000 0.5000; neighbours 6 O at 2.00 Å
O ×36 at 0.1571 0.1803 0.3817; neighbours 1 Rh at 2.00 Å, 1 Co at 2.09 Å, 4 Ca at 2.31–2.57 Å
Volume 128.1 Å³ per formula unit, formation energy -576 kcal/mol
Same arrangement of atoms: Sr3NiPbO6, Ca3ZnMnO6, Sr3DyRhO6, LiCa3RuO6

---

### Ca3CoRhO6
Space group C2/c (No. 15), 44 atoms in the conventional cell
Cell: a = 8.825 Å, b = 9.119 Å, c = 6.380 Å, β = 92.92 °
Ca ×8 at 0.1811 0.9359 0.3830; neighbours 8 O at 2.29–2.63 Å
Ca ×4 at 0.5000 0.8790 0.7500; neighbours 8 O at 2.32–2.56 Å
Co ×4 at 0.0000 0.7439 0.7500; neighbours 6 O at 2.06–2.17 Å
Rh ×4 at 0.2500 0.7500 0.0000; neighbours 6 O at 1.99 Å
O ×8 at 0.2181 0.8154 0.7023; neighbours 1 Rh at 2.00 Å, 1 Co at 2.07 Å, 4 Ca at 2.32–2.57 Å
O ×8 at 0.1193 0.5801 0.9085; neighbours 1 Rh at 2.00 Å, 1 Co at 2.06 Å, 4 Ca at 2.32–2.63 Å
O ×8 at 0.0558 0.8536 0.0451; neighbours 1 Rh at 1.99 Å, 1 Co at 2.17 Å, 4 Ca at 2.29–2.55 Å
Volume 128.2 Å³ per formula unit, formation energy -577 kcal/mol